# Crystal structures (computed, machine-learned potential, ±0.05 eV/atom)

Ho4Zr3O12
Space group P-1 (No. 2), 38 atoms in the conventional cell
Cell: a = 6.335 Å, b = 6.402 Å, c = 12.683 Å, α = 99.26 °, β = 99.20 °, γ = 99.41 °
Ho ×2 at 0.3870 0.8657 0.0988
Ho ×2 at 0.3090 0.6104 0.8182
Ho ×2 at 0.2965 0.6099 0.3189
Ho ×2 at 0.8577 0.6946 0.4477
Zr ×2 at 0.9919 0.9936 0.2476
Zr ×2 at 0.3915 0.8584 0.5956
Zr ×2 at 0.8545 0.6761 0.9470
O ×2 at 0.3214 0.9436 0.7817
O ×2 at 0.0303 0.8933 0.0888
O ×2 at 0.3153 0.9631 0.2947
O ×2 at 0.0752 0.9253 0.5938
O ×2 at 0.5889 0.8192 0.9618
O ×2 at 0.9280 0.6956 0.7925
O ×2 at 0.1723 0.5768 0.9665
O ×2 at 0.5649 0.8323 0.4617
O ×2 at 0.4064 0.5654 0.1578
O ×2 at 0.9272 0.6822 0.2783
O ×2 at 0.1852 0.5965 0.4716
O ×2 at 0.4294 0.5845 0.6577
Volume 245.8 Å³ per formula unit, formation energy -3.892 eV/atom

MgZn
Space group Pmma (No. 51), 4 atoms in the conventional cell
Cell: a = 4.638 Å, b = 3.090 Å, c = 4.940 Å
Mg ×2 at 0.7500 0.5000 0.1956
Zn ×2 at 0.7500 0.0000 0.6772
Volume 35.4 Å³ per formula unit, formation energy -0.053 eV/atom

BaPtAs
Space group P2_13 (No. 198), 12 atoms in the conventional cell
Cell: a = 6.698 Å
Ba ×4 at 0.1127 0.8873 0.3873
As ×4 at 0.6720 0.8280 0.1720
Pt ×4 at 0.0957 0.4043 0.5957
Volume 75.1 Å³ per formula unit, formation energy -1.050 eV/atom
Same arrangement of atoms: BaPdSi, EuPtSi, SrPtSi, SrPdSi

Fe10O11F9
Space group P1 (No. 1), 30 atoms in the conventional cell
Cell: a = 4.574 Å, b = 4.582 Å, c = 15.154 Å, α = 90.36 °, β = 90.10 °, γ = 90.17 °
Fe ×1 at 0.0410 0.0095 0.0042
Fe ×1 at 0.9669 0.9634 0.1883
Fe ×1 at 0.0027 0.9808 0.4048
Fe ×1 at 0.0452 0.0011 0.6016
Fe ×1 at 0.0475 0.0052 0.8019
Fe ×1 at 0.5021 0.4884 0.1014
Fe ×1 at 0.4621 0.5010 0.4931
Fe ×1 at 0.5041 0.4947 0.3066
Fe ×1 at 0.4668 0.5019 0.6981
Fe ×1 at 0.4694 0.5105 0.9003
O ×1 at 0.2094 0.7846 0.1003
O ×1 at 0.1901 0.8073 0.5008
O ×1 at 0.2023 0.8156 0.7016
O ×1 at 0.2047 0.8223 0.9025
O ×1 at 0.3225 0.3192 0.0048
O ×1 at 0.2865 0.2921 0.3954
O ×1 at 0.3089 0.3143 0.5986
O ×1 at 0.3132 0.3191 0.8008
O ×1 at 0.6760 0.6647 0.1980
O ×1 at 0.6935 0.6942 0.3983
O ×1 at 0.7920 0.1984 0.0986
F ×1 at 0.1801 0.7901 0.2953
F ×1 at 0.2832 0.2772 0.2045
F ×1 at 0.7119 0.7099 0.9969
F ×1 at 0.7020 0.7125 0.6018
F ×1 at 0.7065 0.7164 0.8010
F ×1 at 0.7956 0.2027 0.5025
F ×1 at 0.7942 0.1706 0.2961
F ×1 at 0.8117 0.2183 0.9005
F ×1 at 0.8080 0.2138 0.7013
Volume 317.6 Å³ per formula unit, formation energy -1.999 eV/atom

TbMo2SbO9
Space group C2/c (No. 15), 104 atoms in the conventional cell
Cell: a = 12.889 Å, b = 14.098 Å, c = 10.708 Å, β = 123.85 °
Tb ×4 at 0.0000 0.6705 0.7500
Tb ×4 at 0.0000 0.1255 0.7500
Sb ×8 at 0.8651 0.5180 0.9651
Mo ×8 at 0.3463 0.3933 0.4724
Mo ×8 at 0.2535 0.3123 0.8036
O ×8 at 0.4206 0.4846 0.6008
O ×8 at 0.9170 0.7859 0.5642
O ×8 at 0.3640 0.4122 0.3223
O ×8 at 0.8123 0.5911 0.5756
O ×8 at 0.8611 0.8353 0.9941
O ×8 at 0.1184 0.2632 0.7750
O ×8 at 0.8197 0.7306 0.7435
O ×8 at 0.2124 0.4233 0.7003
O ×8 at 0.9816 0.5572 0.8985
Volume 202.0 Å³ per formula unit, formation energy -2.315 eV/atom

Ba3Fe2Ta6O21
Space group C2/c (No. 15), 128 atoms in the conventional cell
Cell: a = 15.804 Å, b = 9.063 Å, c = 11.887 Å, β = 90.12 °
Ba ×8 at 0.7079 0.6967 0.7506
Ba ×4 at 0.0000 0.6023 0.7500
Ta ×8 at 0.8299 0.5103 0.4990
Ta ×8 at 0.6222 0.3796 0.5969
Ta ×8 at 0.9981 0.2454 0.5930
Fe ×8 at 0.8769 0.8780 0.5922
O ×8 at 0.8978 0.8922 0.7506
O ×4 at 0.0000 0.1982 0.7500
O ×8 at 0.6000 0.6005 0.5767
O ×8 at 0.8984 0.1030 0.5751
O ×8 at 0.5015 0.2944 0.5724
O ×8 at 0.9162 0.3986 0.6009
O ×8 at 0.8431 0.6714 0.6003
O ×8 at 0.7418 0.4283 0.6024
O ×8 at 0.6574 0.1751 0.5962
O ×8 at 0.7564 0.9277 0.6016
O ×8 at 0.5833 0.8993 0.6018
Volume 425.6 Å³ per formula unit, formation energy -3.028 eV/atom

SmCo2Cu3
Space group P6/mmm (No. 191), 6 atoms in the conventional cell
Cell: a = 4.943 Å, c = 4.101 Å
Sm ×1 at 0.0000 0.0000 0.0000
Co ×2 at 0.3333 0.6667 0.0000
Cu ×3 at 0.5000 0.0000 0.5000
Volume 86.8 Å³ per formula unit, formation energy -0.029 eV/atom
Same arrangement of atoms: ThFe3Co2

Sr2Ni2AlGaO7
Space group Cc (No. 9), 52 atoms in the conventional cell
Cell: a = 21.401 Å, b = 5.187 Å, c = 5.786 Å, β = 97.07 °
Sr ×4 at 0.4021 0.2431 0.2734
Sr ×4 at 0.1062 0.2668 0.7317
Al ×4 at 0.2556 0.7163 0.5304
Ga ×4 at 0.0078 0.2995 0.2176
Ni ×4 at 0.1841 0.2422 0.3409
Ni ×4 at 0.3039 0.7844 0.1394
O ×4 at 0.2856 0.5625 0.8254
O ×4 at 0.0115 0.4080 0.9100
O ×4 at 0.0867 0.8266 0.8089
O ×4 at 0.1802 0.5623 0.5303
O ×4 at 0.2178 0.9681 0.1271
O ×4 at 0.4269 0.6887 0.2045
O ×4 at 0.3237 0.0968 0.9675
Volume 159.3 Å³ per formula unit, formation energy -2.363 eV/atom